# Relaxed crystal structures (computed, machine-learned potential, ±0.7 kcal/mol per atom)

### MgEu2S4
Space group Pca2_1 (No. 29), 56 atoms in the conventional cell
Cell: a = 12.732 Å, b = 7.622 Å, c = 12.737 Å
Eu ×4 at 0.6089 0.3808 0.6849; neighbours 6 S at 2.70–2.77 Å
Eu ×4 at 0.6281 0.8804 0.3259; neighbours 6 S at 2.69–2.78 Å
Eu ×4 at 0.6339 0.1249 0.9922; neighbours 7 S at 2.74–3.01 Å
Eu ×4 at 0.6354 0.6249 0.9916; neighbours 7 S at 2.74–3.02 Å
Mg ×4 at 0.6065 0.8744 0.6914; neighbours 6 S at 2.52–2.74 Å
Mg ×4 at 0.6261 0.3729 0.3209; neighbours 6 S at 2.52–2.70 Å
S ×4 at 0.5115 0.3797 0.8784; neighbours 1 Mg at 2.68 Å, 4 Eu at 2.75–2.88 Å
S ×4 at 0.5319 0.8791 0.1302; neighbours 1 Mg at 2.69 Å, 4 Eu at 2.76–2.93 Å
S ×4 at 0.5198 0.8691 0.8694; neighbours 2 Mg at 2.52–2.69 Å, 3 Eu at 2.74–2.89 Å
S ×4 at 0.5425 0.3695 0.1387; neighbours 2 Mg at 2.55–2.74 Å, 3 Eu at 2.77–2.95 Å
S ×4 at 0.7111 0.3740 0.4995; neighbours 1 Mg at 2.52 Å, 3 Eu at 2.70–2.74 Å
S ×4 at 0.7110 0.8756 0.5222; neighbours 1 Mg at 2.53 Å, 3 Eu at 2.71–2.77 Å
S ×4 at 0.7329 0.6258 0.7752; neighbours 2 Mg at 2.70 Å, 3 Eu at 2.70–3.02 Å
S ×4 at 0.7297 0.1277 0.7764; neighbours 2 Mg at 2.68–2.71 Å, 3 Eu at 2.69–3.01 Å
Volume 154.5 Å³ per formula unit, formation energy -306 kcal/mol

### MgEu2S4
Space group Pnma (No. 62), 28 atoms in the conventional cell
Cell: a = 12.744 Å, b = 3.874 Å, c = 13.402 Å
Eu ×4 at 0.6205 0.7500 0.0745; neighbours 6 S at 2.71–2.82 Å
Eu ×4 at 0.6346 0.7500 0.7064; neighbours 6 S at 2.67–2.86 Å
Mg ×4 at 0.6098 0.2500 0.4548; neighbours 5 S at 2.53–2.63 Å
S ×4 at 0.5055 0.2500 0.6154; neighbours 3 Mg at 2.53–2.61 Å, 2 Eu at 2.82 Å
S ×4 at 0.5248 0.7500 0.8847; neighbours 4 Eu at 2.73–2.82 Å
S ×4 at 0.7283 0.7500 0.2489; neighbours 3 Eu at 2.67–2.71 Å
S ×4 at 0.7662 0.2500 0.0147; neighbours 2 Mg at 2.63 Å, 3 Eu at 2.80–2.86 Å
Volume 165.4 Å³ per formula unit, formation energy -294 kcal/mol

### MgEu2Se4
Space group Pca2_1 (No. 29), 56 atoms in the conventional cell
Cell: a = 13.277 Å, b = 7.932 Å, c = 13.343 Å
Eu ×4 at 0.6068 0.3802 0.6858; neighbours 6 Se at 2.82–2.89 Å
Eu ×4 at 0.6287 0.8799 0.3259; neighbours 6 Se at 2.81–2.90 Å
Eu ×4 at 0.6334 0.1245 0.9903; neighbours 7 Se at 2.87–3.11 Å
Eu ×4 at 0.6351 0.6245 0.9910; neighbours 7 Se at 2.87–3.14 Å
Mg ×4 at 0.6059 0.8735 0.6907; neighbours 6 Se at 2.65–2.85 Å
Mg ×4 at 0.6278 0.3721 0.3204; neighbours 6 Se at 2.64–2.81 Å
Se ×4 at 0.5104 0.3796 0.8792; neighbours 1 Mg at 2.80 Å, 4 Eu at 2.85–2.99 Å
Se ×4 at 0.5337 0.8788 0.1299; neighbours 1 Mg at 2.82 Å, 4 Eu at 2.87–3.05 Å
Se ×4 at 0.5189 0.8690 0.8693; neighbours 2 Mg at 2.65–2.81 Å, 3 Eu at 2.85–3.00 Å
Se ×4 at 0.5435 0.3690 0.1383; neighbours 2 Mg at 2.68–2.85 Å, 3 Eu at 2.89–3.07 Å
Se ×4 at 0.7101 0.3735 0.5009; neighbours 1 Mg at 2.64 Å, 3 Eu at 2.82–2.87 Å
Se ×4 at 0.7102 0.8755 0.5218; neighbours 1 Mg at 2.65 Å, 3 Eu at 2.83–2.90 Å
Se ×4 at 0.7316 0.6250 0.7763; neighbours 2 Mg at 2.80–2.82 Å, 3 Eu at 2.82–3.14 Å
Se ×4 at 0.7283 0.1271 0.7770; neighbours 2 Mg at 2.79–2.83 Å, 3 Eu at 2.81–3.11 Å
Volume 175.6 Å³ per formula unit, formation energy -273 kcal/mol